Ternary chlorides from CsCl and chlorides of the lanthanides (calculated, ±0.07 eV)

| element | reaction | reaction energy per formula unit formed (eV) |
| --- | --- | --- |
| La | LaCl3 + 3 CsCl = Cs3LaCl6 | -0.21 |
| Ce | CeCl3 + 3 CsCl = Cs3CeCl6 | -0.36 |
| Pr | PrCl3 + 3 CsCl = Cs3PrCl6 | -0.41 |
| Nd | NdCl3 + 3 CsCl = Cs3NdCl6 | -0.50 |
| Eu | EuCl3 + 3 CsCl = Cs3EuCl6 | 0.17 |
| Gd | GdCl3 + 3 CsCl = Cs3GdCl6 | 0.12 |
| Tb | TbCl3 + 3 CsCl = Cs3TbCl6 | 0.00 |
| Dy | DyCl3 + 3 CsCl = Cs3DyCl6 | -0.11 |
| Ho | HoCl3 + 3 CsCl = Cs3HoCl6 | -0.62 |
| Er | ErCl3 + 3 CsCl = Cs3ErCl6 | -1.45 |
| Tm | TmCl3 + 3 CsCl = Cs3TmCl6 | -0.26 |

* * *

Ternary chlorides from CsCl and chlorides of group 3

| element | reaction | energy per formula unit of product (eV) | change in volume (%) |
| --- | --- | --- | --- |
| Sc | ScCl3 + 3 CsCl ⟶ Cs3ScCl6 | -0.98 | 6.7 |
| Y | YCl3 + 3 CsCl ⟶ Cs3YCl6 | -0.21 | 20.7 |
| La | LaCl3 + 3 CsCl ⟶ Cs3LaCl6 | -0.21 | 16.6 |

* * *

Ternary oxides from Cs2O and oxides of group 13 (±11 kJ/mol)

element,reaction,energy per formula unit of product (kJ/mol)
B,B2O3 + 3 Cs2O → 2 Cs3BO3,-291
Al,Al2O3 + 3 Cs2O → 2 Cs3AlO3,-139
Ga,Ga2O3 + 3 Cs2O → 2 Cs3GaO3,-174
In,In2O3 + 3 Cs2O → 2 Cs3InO3,-118
Tl,Tl2O3 + 3 Cs2O → 2 Cs3TlO3,-167

* * *

Ternary oxides from Cs2O and oxides of group 3 (±0.12 eV)

{"element": "Sc", "reaction": "Sc2O3 + 3 Cs2O ⟶ 2 Cs3ScO3", "energy per formula unit of product (eV)": "-0.68"}
{"element": "Y", "reaction": "Y2O3 + 3 Cs2O ⟶ 2 Cs3YO3", "energy per formula unit of product (eV)": "-0.10"}
{"element": "La", "reaction": "La2O3 + 3 Cs2O ⟶ 2 Cs3LaO3", "energy per formula unit of product (eV)": "0.01"}